Relaxed crystal structures (computed, from a machine-learned potential, ±0.03 eV per atom)

BaSrSmMnO6
Space group P-1 (No. 2), 20 atoms in the conventional cell
Cell: a = 5.770 Å, b = 5.781 Å, c = 8.138 Å, α = 89.95 °, β = 89.91 °, γ = 89.76 °
Ba ×2 at 0.9983 0.9985 0.2498; neighbours 12 O at 2.77–3.10 Å
Sr ×2 at 0.4959 0.4980 0.2504; neighbours 12 O at 2.69–3.10 Å
Sm ×1 at 0.0000 0.5000 0.0000; neighbours 6 O at 2.19 Å
Sm ×1 at 0.5000 0.0000 0.5000; neighbours 6 O at 2.20 Å
Mn ×1 at 0.5000 0.0000 0.0000; neighbours 6 O at 1.90 Å
Mn ×1 at 0.0000 0.5000 0.5000; neighbours 6 O at 1.89 Å
O ×2 at 0.7315 0.2321 0.9938; neighbours 1 Mn at 1.90 Å, 1 Sm at 2.20 Å, 2 Sr at 2.84–2.92 Å, 2 Ba at 2.85–2.92 Å
O ×2 at 0.2421 0.2788 0.5238; neighbours 1 Mn at 1.90 Å, 1 Sm at 2.20 Å, 2 Sr at 2.71–2.95 Å, 2 Ba at 2.81–3.10 Å
O ×2 at 0.2750 0.2382 0.9757; neighbours 1 Mn at 1.90 Å, 1 Sm at 2.20 Å, 2 Sr at 2.73–2.98 Å, 2 Ba at 2.79–3.07 Å
O ×2 at 0.7708 0.2656 0.5035; neighbours 1 Mn at 1.90 Å, 1 Sm at 2.20 Å, 2 Ba at 2.85–2.89 Å, 2 Sr at 2.87–2.92 Å
O ×2 at 0.0245 0.4766 0.2685; neighbours 1 Mn at 1.89 Å, 1 Sm at 2.19 Å, 2 Sr at 2.73–3.06 Å, 2 Ba at 2.77–3.02 Å
O ×2 at 0.4841 0.0343 0.2314; neighbours 1 Mn at 1.90 Å, 1 Sm at 2.20 Å, 2 Sr at 2.69–3.10 Å, 2 Ba at 2.81–2.98 Å
Volume 135.7 Å³ per formula unit, formation energy −27.73 eV per formula unit

C16TeN2I4
Space group P1 (No. 1), 23 atoms in the conventional cell
Cell: a = 8.167 Å, b = 8.511 Å, c = 8.517 Å, α = 70.09 °, β = 67.49 °, γ = 65.47 °
Te ×1 at 0.9030 0.1846 0.7957; neighbours 1 C at 1.95 Å
C ×1 at 0.2256 0.1005 0.3145; neighbours 1 C at 1.21 Å, 1 N at 1.43 Å
C ×1 at 0.2846 0.3633 0.2470; neighbours 1 C at 1.24 Å, 1 N at 1.44 Å
C ×1 at 0.9735 0.7060 0.7991; neighbours 1 C at 1.21 Å, 1 N at 1.42 Å
C ×1 at 0.6704 0.7918 0.9602; neighbours 1 C at 1.20 Å, 1 N at 1.43 Å
C ×1 at 0.7591 0.8775 0.6437; neighbours 1 C at 1.21 Å, 1 N at 1.43 Å
C ×1 at 0.7342 0.5969 0.7938; neighbours 1 C at 1.27 Å, 1 N at 1.51 Å
C ×1 at 0.9819 0.3803 0.2745; neighbours 1 C at 1.21 Å, 1 N at 1.43 Å
C ×1 at 0.2306 0.2768 0.0412; neighbours 1 C at 1.21 Å, 1 N at 1.43 Å
C ×1 at 0.3143 0.9467 0.3605; neighbours 1 C at 1.21 Å, 1 I at 2.21 Å
C ×1 at 0.3798 0.4084 0.2958; neighbours 1 C at 1.24 Å
C ×1 at 0.1136 0.7116 0.8120; neighbours 1 C at 1.21 Å, 1 I at 2.05 Å
C ×1 at 0.6117 0.7706 0.1163; neighbours 1 C at 1.20 Å, 1 I at 2.01 Å
C ×1 at 0.7902 0.9391 0.4882; neighbours 1 C at 1.21 Å, 1 I at 2.03 Å
C ×1 at 0.8278 0.4335 0.7976; neighbours 1 C at 1.27 Å, 1 Te at 1.95 Å
C ×1 at 0.8231 0.4829 0.3073; neighbours 1 C at 1.21 Å, 1 I at 2.23 Å
C ×1 at 0.2967 0.2715 0.8887; neighbours 1 C at 1.21 Å, 1 I at 2.06 Å
I ×1 at 0.5500 0.6958 0.3771; neighbours 3 C at 2.01–2.23 Å
I ×1 at 0.3627 0.3175 0.6218; neighbours 1 C at 2.06 Å
I ×1 at 0.3757 0.6756 0.8186; neighbours 1 C at 2.05 Å
I ×1 at 0.8276 0.0427 0.2287; neighbours 1 C at 2.03 Å
N ×1 at 0.1772 0.2810 0.2205; neighbours 4 C at 1.43–1.44 Å
N ×1 at 0.7869 0.7456 0.7972; neighbours 4 C at 1.42–1.51 Å
Volume 485.8 Å³ per formula unit, formation energy 38.35 eV per formula unit

ZnAl2Se4
Space group I-4 (No. 82), 14 atoms in the conventional cell
Cell: a = 5.517 Å, c = 10.800 Å
Al ×2 at 0.0000 0.0000 0.5000; neighbours 4 Se at 2.39 Å
Al ×2 at 0.0000 0.5000 0.2500; neighbours 4 Se at 2.39 Å
Zn ×2 at 0.0000 0.5000 0.7500; neighbours 4 Se at 2.46 Å
Se ×8 at 0.2653 0.2537 0.6169; neighbours 2 Al at 2.39 Å, 1 Zn at 2.46 Å
Volume 164.4 Å³ per formula unit, formation energy −7.35 eV per formula unit
Same arrangement of atoms: HgGa2S4, CdGa2Te4, HgAl2S4, CdAl2Se4

RuN6Cl2
Space group P1 (No. 1), 9 atoms in the conventional cell
Cell: a = 3.389 Å, b = 7.121 Å, c = 8.098 Å, α = 71.50 °, β = 88.28 °, γ = 76.29 °
Ru ×1 at 0.1407 0.0260 0.9616; neighbours 3 N at 1.58–2.07 Å
N ×1 at 0.2728 0.9222 0.8158; neighbours 1 Ru at 1.58 Å
N ×1 at 0.9206 0.3178 0.9448; neighbours 2 Cl at 1.71 Å, 1 Ru at 2.00 Å
N ×1 at 0.2650 0.8307 0.2156; neighbours 1 N at 1.10 Å, 1 Ru at 2.07 Å
N ×1 at 0.6892 0.0659 0.4364; neighbours 1 N at 1.10 Å
N ×1 at 0.3584 0.7029 0.3380; neighbours 1 N at 1.10 Å
N ×1 at 0.5752 0.2071 0.4687; neighbours 1 N at 1.10 Å
Cl ×1 at 0.7151 0.4822 0.7462; neighbours 1 N at 1.71 Å
Cl ×1 at 0.0631 0.4452 0.0728; neighbours 1 N at 1.72 Å
Volume 179.8 Å³ per formula unit, formation energy 5.63 eV per formula unit


Relaxed crystal structure (±0.03 eV/atom)

MgCu8O8
Space group Pm (No. 6), 17 atoms in the conventional cell
Cell: a = 5.503 Å, b = 2.837 Å, c = 12.444 Å, β = 100.16 °
Mg ×1 at 0.9956 0.5000 0.4773; neighbours 6 O at 2.05–2.21 Å
Cu ×1 at 0.8643 0.5000 0.7481; neighbours 2 O at 1.84 Å
Cu ×1 at 0.6589 0.0000 0.2437; neighbours 2 O at 1.83–1.87 Å
Cu ×1 at 0.3441 0.5000 0.7470; neighbours 2 O at 1.83 Å
Cu ×1 at 0.1448 0.0000 0.2435; neighbours 2 O at 1.83–1.87 Å
Cu ×1 at 0.4645 0.5000 0.4006; neighbours 4 O at 1.98 Å
Cu ×1 at 0.1745 0.0000 0.9103; neighbours 4 O at 1.87 Å
Cu ×1 at 0.8325 0.5000 0.0805; neighbours 5 O at 1.87–2.46 Å
Cu ×1 at 0.5444 0.0000 0.5965; neighbours 4 O at 1.94 Å
O ×1 at 0.9464 0.5000 0.8977; neighbours 4 Cu at 1.84–2.46 Å
O ×1 at 0.7846 0.5000 0.5976; neighbours 3 Cu at 1.85–1.94 Å, 1 Mg at 2.05 Å
O ×1 at 0.6181 0.0000 0.0943; neighbours 3 Cu at 1.83–1.87 Å
O ×1 at 0.7137 0.0000 0.3963; neighbours 3 Cu at 1.87–1.98 Å, 2 Mg at 2.21 Å
O ×1 at 0.3044 0.5000 0.5966; neighbours 3 Cu at 1.85–1.94 Å, 1 Mg at 2.05 Å
O ×1 at 0.3881 0.5000 0.8965; neighbours 3 Cu at 1.83–1.87 Å
O ×1 at 0.2118 0.0000 0.3959; neighbours 3 Cu at 1.87–1.98 Å, 2 Mg at 2.21 Å
O ×1 at 0.0613 0.0000 0.0943; neighbours 3 Cu at 1.83–1.88 Å
Volume 191.2 Å³ per formula unit, formation energy -0.822 eV/atom